## LiSc4Fe4O12 polymorphs (computed, machine-learned potential, ±7 meV/atom)

a) Pm, 233.7 Å³ per formula unit, relative energy 0 meV/atom
   Li: 3 O at 1.86–1.89 Å
   Sc: 6 O at 2.02–2.27 Å
   Fe: 4 to 6 O at 1.85–2.17 Å
   O: 1 to 2 Fe at 1.85–2.17 Å, 2 Sc at 2.02–2.27 Å, 0 to 1 Li at 1.86–1.89 Å
b) P1, 216.6 Å³ per formula unit, relative energy 42 meV/atom
   Li: 4 O at 1.83–1.90 Å
   Sc: 7 O at 2.02–2.85 Å
   Fe: 5 to 6 O at 1.91–2.49 Å
   O: 0 to 1 Li at 1.83–1.90 Å, 1 to 2 Fe at 1.91–2.49 Å, 2 to 3 Sc at 2.02–2.85 Å
c) P1, 210.7 Å³ per formula unit, relative energy 48 meV/atom
   Li: 5 O at 1.72–2.48 Å
   Sc: 7 to 8 O at 2.01–2.85 Å
   Fe: 6 O at 1.94–2.55 Å
   O: 0 to 1 Li at 1.72–2.48 Å, 2 to 3 Sc at 2.01–2.85 Å, 2 Fe at 1.94–2.55 Å

## LiSc4Si4O14 polymorphs

A) R3m, 204.0 Å³ per formula unit, energy above the lowest 0 meV/atom
   Li: 7 O at 1.86–2.27 Å
   Sc: 8 O at 1.95–2.68 Å
   Si: 6 O at 1.76–1.83 Å
   O: 0 to 2 Si at 1.76–1.83 Å, 2 to 4 Sc at 1.95–2.68 Å, 0 to 1 Li at 1.86–2.27 Å

B) F-43m, 205.4 Å³ per formula unit, energy above the lowest 43 meV/atom
   Li: 6 O at 1.84 Å, 4 Si at 2.13 Å
   Sc: 8 O at 2.03–2.36 Å
   Si: 6 O at 1.73–1.84 Å, 1 Li at 2.13 Å
   O: 0 to 2 Si at 1.73–1.84 Å, 0 to 1 Li at 1.84 Å, 2 to 4 Sc at 2.03–2.36 Å

## LiScSi2O6 polymorphs (±6 kJ/mol)

A) C2/c, 108.9 Å³ per formula unit, relative energy 0.1 kJ/mol; a = 9.723 Å, b = 8.947 Å, c = 5.341 Å, β = 110.3 °
   Li: 4 O at 2.04–2.06 Å
   Sc: 6 O at 2.01–2.21 Å
   Si: 4 O at 1.60–1.64 Å
   O: 1 to 2 Si at 1.60–1.64 Å, 0 to 1 Li at 2.04–2.06 Å, 0 to 2 Sc at 2.01–2.21 Å

B) P2_1/c, 108.9 Å³ per formula unit, relative energy 0.0 kJ/mol; a = 9.324 Å, b = 8.952 Å, c = 5.339 Å, β = 102.2 °
   Li: 4 O at 2.04–2.06 Å
   Sc: 6 O at 2.00–2.21 Å
   Si: 4 O at 1.60–1.64 Å
   O: 1 to 2 Si at 1.60–1.64 Å, 0 to 2 Sc at 2.00–2.21 Å, 0 to 1 Li at 2.04–2.06 Å

C) P2_1/c, 108.7 Å³ per formula unit, relative energy 0.0 kJ/mol; a = 9.327 Å, b = 8.942 Å, c = 5.330 Å, β = 102.1 °
   Li: 4 O at 2.04–2.08 Å
   Sc: 6 O at 2.00–2.21 Å
   Si: 4 O at 1.60–1.64 Å
   O: 1 to 2 Si at 1.60–1.64 Å, 0 to 2 Sc at 2.00–2.21 Å, 0 to 1 Li at 2.04–2.08 Å

## LiSi polymorphs (±7 meV/atom)

a) I4_1/a, 30.8 Å³ per formula unit, relative energy 0 meV/atom; a = 9.277 Å, c = 5.718 Å; origin choice 2
   Li (0.919, 0.385, 0.948): 5 Si at 2.61–2.88 Å, 6 Li at 2.68–3.05 Å
   Si (0.389, 0.952, 0.906): 3 Si at 2.40–2.48 Å, 5 Li at 2.61–2.88 Å
b) P2_1/m, 34.2 Å³ per formula unit, relative energy 95 meV/atom; a = 3.997 Å, b = 3.683 Å, c = 5.049 Å, β = 112.9 °
   Li (0.638, 0.750, 0.781): 7 Si at 2.65–2.83 Å, 2 Li at 3.20 Å
   Si (0.926, 0.750, 0.350): 2 Si at 2.31 Å, 7 Li at 2.65–2.83 Å
c) C2/c, 34.4 Å³ per formula unit, relative energy 79 meV/atom; a = 10.721 Å, b = 5.821 Å, c = 9.886 Å, β = 117.0 °
   Li (0.139, 0.088, 0.936): 5 Si at 2.57–2.85 Å, 4 Li at 2.84–3.16 Å
   Li (0.362, 0.798, 0.860): 5 Si at 2.73–2.96 Å, 3 Li at 2.97–3.16 Å
   Si (0.893, 0.538, 0.632): 3 Si at 2.37–2.41 Å, 5 Li at 2.63–2.93 Å
   Si (0.428, 0.684, 0.321): 3 Si at 2.37–2.53 Å, 5 Li at 2.57–2.96 Å